# Relaxed crystal structures (calculated, from a machine-learned potential, ±5 kJ/mol per atom)

Ca4Mn3AlO10
Space group P1 (No. 1), 144 atoms in the conventional cell
Cell: a = 10.612 Å, b = 10.615 Å, c = 15.155 Å, α = 90.54 °, β = 90.75 °, γ = 91.15 °
Ca: neighbours 7 to 11 O at 2.23–3.15 Å
Mn: neighbours 4 to 6 O at 1.80–2.41 Å
Al: neighbours 4 to 6 O at 1.73–2.12 Å
O: neighbours 0 to 2 Al at 1.73–2.12 Å, 0 to 2 Mn at 1.80–2.41 Å, 2 to 4 Ca at 2.23–3.15 Å
Volume 213.3 Å³ per formula unit, formation energy -4789 kJ/mol

---

AlNb4N3
Space group P6_3/mmc (No. 194), 16 atoms in the conventional cell
Cell: a = 2.964 Å, c = 25.547 Å
Nb ×4; neighbours 6 N at 2.18–2.20 Å
Nb ×4; neighbours 3 N at 2.21 Å
Al ×2; neighbours 6 Al at 2.96 Å
N ×2; neighbours 6 Nb at 2.20 Å
N ×4; neighbours 6 Nb at 2.18–2.21 Å
Volume 97.2 Å³ per formula unit, formation energy -770 kJ/mol

---

Cu9P8O32
Space group P1 (No. 1), 49 atoms in the conventional cell
Cell: a = 8.586 Å, b = 8.710 Å, c = 8.918 Å, α = 111.84 °, β = 98.64 °, γ = 105.86 °
Cu ×1; neighbours 4 O at 1.82–1.89 Å
Cu ×1; neighbours 5 O at 1.80–2.43 Å
Cu ×1; neighbours 4 O at 1.80–1.86 Å
Cu ×1; neighbours 5 O at 1.91–2.44 Å
Cu ×1; neighbours 4 O at 1.87–1.98 Å
Cu ×1; neighbours 4 O at 1.81–1.83 Å
Cu ×1; neighbours 5 O at 1.80–2.46 Å
Cu ×1; neighbours 4 O at 1.82–1.88 Å
Cu ×1; neighbours 4 O at 1.94–1.96 Å
P ×1; neighbours 4 O at 1.50–1.61 Å
P ×1; neighbours 4 O at 1.52–1.56 Å
P ×1; neighbours 4 O at 1.50–1.59 Å
P ×1; neighbours 4 O at 1.52–1.55 Å
P ×1; neighbours 4 O at 1.52–1.55 Å
P ×1; neighbours 4 O at 1.48–1.59 Å
P ×1; neighbours 4 O at 1.51–1.59 Å
P ×1; neighbours 4 O at 1.51–1.57 Å
O ×1; neighbours 1 P at 1.52 Å, 1 Cu at 1.92 Å
O ×1; neighbours 1 P at 1.51 Å, 1 Cu at 1.96 Å
O ×1; neighbours 1 P at 1.53 Å, 1 Cu at 1.85 Å
O ×1; neighbours 1 P at 1.55 Å, 1 Cu at 1.80 Å
O ×1; neighbours 1 P at 1.57 Å, 1 Cu at 1.82 Å
O ×1; neighbours 1 P at 1.52 Å, 2 Cu at 1.96–2.43 Å
O ×1; neighbours 1 P at 1.55 Å, 1 Cu at 1.83 Å
O ×1; neighbours 1 P at 1.59 Å, 2 Cu at 1.89–2.07 Å
O ×1; neighbours 1 P at 1.51 Å, 1 Cu at 1.84 Å
O ×1; neighbours 1 P at 1.52 Å, 1 Cu at 1.85 Å
O ×1; neighbours 1 P at 1.53 Å, 1 Cu at 1.83 Å
O ×1; neighbours 1 P at 1.52 Å, 1 Cu at 1.94 Å
O ×1; neighbours 1 P at 1.54 Å, 1 Cu at 1.85 Å
O ×1; neighbours 1 P at 1.55 Å, 1 Cu at 1.80 Å
O ×1; neighbours 1 P at 1.56 Å, 1 Cu at 1.83 Å
O ×1; neighbours 1 P at 1.51 Å, 2 Cu at 1.96–2.46 Å
O ×1; neighbours 1 P at 1.56 Å, 1 Cu at 1.82 Å
O ×1; neighbours 1 P at 1.59 Å, 2 Cu at 1.88–2.06 Å
O ×1; neighbours 1 P at 1.50 Å, 1 Cu at 1.88 Å
O ×1; neighbours 1 P at 1.54 Å, 1 Cu at 1.80 Å
O ×1; neighbours 1 P at 1.53 Å, 2 Cu at 1.89–2.44 Å
O ×1; neighbours 1 P at 1.55 Å, 1 Cu at 1.82 Å
O ×1; neighbours 1 P at 1.57 Å, 2 Cu at 1.87–1.98 Å
O ×1; neighbours 1 P at 1.50 Å, 1 Cu at 1.81 Å
O ×1; neighbours 1 P at 1.54 Å, 1 Cu at 1.81 Å
O ×1; neighbours 1 P at 1.52 Å, 1 Cu at 1.91 Å
O ×1; neighbours 1 P at 1.48 Å, 1 Cu at 1.87 Å
O ×1; neighbours 1 P at 1.61 Å, 2 Cu at 1.86–1.90 Å
O ×1; neighbours 1 P at 1.55 Å, 1 Cu at 1.82 Å
O ×1; neighbours 1 P at 1.59 Å, 1 Cu at 1.80 Å
O ×1; neighbours 1 P at 1.54 Å, 1 Cu at 1.81 Å
O ×1; neighbours 1 P at 1.54 Å, 1 Cu at 1.82 Å
Volume 571.3 Å³ per formula unit, formation energy -7730 kJ/mol

---

LaF3
Space group P-3c1 (No. 165), 24 atoms in the conventional cell
Cell: a = 7.144 Å, c = 7.312 Å
La ×6; neighbours 11 F at 2.40–3.01 Å
F ×2; neighbours 3 La at 2.45 Å
F ×4; neighbours 3 La at 2.40 Å
F ×12; neighbours 4 La at 2.45–3.01 Å
Volume 53.9 Å³ per formula unit, formation energy -1725 kJ/mol

---

PrZrF7
Space group P2_1 (No. 4), 18 atoms in the conventional cell
Cell: a = 6.231 Å, b = 5.833 Å, c = 8.397 Å, β = 102.37 °
Pr ×2; neighbours 8 F at 2.27–2.44 Å
Zr ×2; neighbours 6 F at 2.00–2.01 Å
F ×2; neighbours 2 Pr at 2.27–2.30 Å
F ×2; neighbours 1 Zr at 2.01 Å, 1 Pr at 2.35 Å
F ×2; neighbours 1 Zr at 2.01 Å, 1 Pr at 2.40 Å
F ×2; neighbours 1 Zr at 2.01 Å, 1 Pr at 2.43 Å
F ×2; neighbours 1 Zr at 2.00 Å, 1 Pr at 2.41 Å
F ×2; neighbours 1 Zr at 2.00 Å, 1 Pr at 2.44 Å
F ×2; neighbours 1 Zr at 2.01 Å, 1 Pr at 2.39 Å
Volume 149.1 Å³ per formula unit, formation energy -3588 kJ/mol

---

Mn3SbP6O24
Space group P1 (No. 1), 34 atoms in the conventional cell
Cell: a = 8.063 Å, b = 8.083 Å, c = 8.541 Å, α = 90.25 °, β = 117.82 °, γ = 119.89 °
Mn ×1; neighbours 6 O at 1.82–1.99 Å
Mn ×1; neighbours 6 O at 1.83–1.92 Å
Mn ×1; neighbours 6 O at 1.86–1.92 Å
Sb ×1; neighbours 6 O at 1.92–1.95 Å
P ×1; neighbours 4 O at 1.51–1.54 Å
P ×1; neighbours 4 O at 1.50–1.59 Å
P ×1; neighbours 4 O at 1.52–1.54 Å
P ×1; neighbours 4 O at 1.51–1.54 Å
P ×1; neighbours 4 O at 1.52–1.54 Å
P ×1; neighbours 4 O at 1.52–1.54 Å
O ×1; neighbours 1 P at 1.53 Å, 1 Mn at 1.86 Å
O ×1; neighbours 1 P at 1.53 Å, 1 Mn at 1.83 Å
O ×1; neighbours 1 P at 1.52 Å, 1 Mn at 1.86 Å
O ×1; neighbours 1 P at 1.54 Å, 1 Mn at 1.84 Å
O ×1; neighbours 1 P at 1.51 Å, 1 Mn at 1.88 Å
O ×1; neighbours 1 P at 1.54 Å, 1 Sb at 1.93 Å
O ×1; neighbours 1 P at 1.59 Å, 1 Mn at 1.99 Å
O ×1; neighbours 1 P at 1.50 Å, 1 Mn at 1.92 Å
O ×1; neighbours 1 P at 1.52 Å, 1 Mn at 1.87 Å
O ×1; neighbours 1 P at 1.53 Å, 1 Mn at 1.87 Å
O ×1; neighbours 1 P at 1.54 Å, 1 Sb at 1.93 Å
O ×1; neighbours 1 P at 1.52 Å, 1 Mn at 1.87 Å
O ×1; neighbours 1 P at 1.51 Å, 1 Sb at 1.95 Å
O ×1; neighbours 1 P at 1.52 Å, 1 Mn at 1.86 Å
O ×1; neighbours 1 P at 1.54 Å, 1 Sb at 1.92 Å
O ×1; neighbours 1 P at 1.51 Å, 1 Mn at 1.89 Å
O ×1; neighbours 1 P at 1.52 Å, 1 Mn at 1.88 Å
O ×1; neighbours 1 P at 1.54 Å, 1 Sb at 1.93 Å
O ×1; neighbours 1 P at 1.53 Å, 1 Mn at 1.82 Å
O ×1; neighbours 1 P at 1.52 Å, 1 Mn at 1.86 Å
O ×1; neighbours 1 P at 1.51 Å, 1 Mn at 1.92 Å
O ×1; neighbours 1 P at 1.54 Å, 1 Sb at 1.93 Å
O ×1; neighbours 1 P at 1.53 Å, 1 Mn at 1.87 Å
O ×1; neighbours 1 P at 1.54 Å, 1 Mn at 1.87 Å
Volume 405.9 Å³ per formula unit, formation energy -6842 kJ/mol

---

# Relaxed crystal structures (±1.2 kcal/mol per atom)

### La5MnRe3O16
Space group P-1 (No. 2), 25 atoms in the conventional cell
Cell: a = 5.639 Å, b = 5.644 Å, c = 10.174 Å, α = 93.79 °, β = 93.48 °, γ = 90.60 °
La ×1 at 0.0000 0.0000 0.5000; neighbours 10 O at 2.40–3.31 Å
La ×2 at 0.5130 0.0251 0.1992; neighbours 12 O at 2.41–3.39 Å
La ×2 at 0.0318 0.5029 0.2067; neighbours 12 O at 2.41–3.31 Å
Mn ×1 at 0.5000 0.5000 0.0000; neighbours 6 O at 2.11–2.18 Å
Re ×1 at 0.0000 0.0000 0.0000; neighbours 6 O at 1.92–2.01 Å
Re ×2 at 0.4451 0.4445 0.6049; neighbours 6 O at 1.91–2.05 Å, 1 Re at 2.38 Å
O ×2 at 0.3104 0.3060 0.4345; neighbours 2 Re at 1.96–2.04 Å, 3 La at 2.59–3.07 Å
O ×2 at 0.2260 0.2224 0.6749; neighbours 1 Re at 1.95 Å, 3 La at 2.40–2.45 Å
O ×2 at 0.5439 0.5449 0.7980; neighbours 1 Re at 2.05 Å, 1 Mn at 2.12 Å, 4 La at 2.41–3.25 Å
O ×2 at 0.9256 0.9269 0.8147; neighbours 1 Re at 1.92 Å, 5 La at 2.44–3.31 Å
O ×2 at 0.7027 0.2331 0.6338; neighbours 1 Re at 1.91 Å, 3 La at 2.54–2.65 Å
O ×2 at 0.2264 0.6964 0.6336; neighbours 1 Re at 1.91 Å, 3 La at 2.55–2.61 Å
O ×2 at 0.3043 0.8170 0.9965; neighbours 1 Re at 2.01 Å, 1 Mn at 2.11 Å, 4 La at 2.51–3.31 Å
O ×2 at 0.8258 0.7108 0.0349; neighbours 1 Re at 1.96 Å, 1 Mn at 2.18 Å, 4 La at 2.42–3.39 Å
Volume 322.4 Å³ per formula unit, formation energy -1627 kcal/mol

### LiMg14Co
Space group P-6m2 (No. 187), 16 atoms in the conventional cell
Cell: a = 6.260 Å, c = 9.987 Å
Li ×1 at 0.6667 0.3333 0.5000; neighbours 12 Mg at 3.13 Å
Mg ×3 at 0.6626 0.8313 0.0000; neighbours 10 Mg at 3.02–3.17 Å, 2 Co at 3.13 Å
Mg ×3 at 0.6705 0.8353 0.5000; neighbours 10 Mg at 3.06–3.19 Å, 2 Li at 3.13 Å
Mg ×6 at 0.8276 0.1724 0.2388; neighbours 1 Co at 2.95 Å, 10 Mg at 3.02–3.24 Å, 1 Li at 3.14 Å
Mg ×2 at 0.3333 0.6667 0.2540; neighbours 12 Mg at 3.06–3.13 Å
Co ×1 at 0.6667 0.3333 0.0000; neighbours 12 Mg at 2.95–3.13 Å
Volume 338.9 Å³ per formula unit, formation energy 19 kcal/mol

### Ag4MgCo4O8
Space group Cm (No. 8), 34 atoms in the conventional cell
Cell: a = 5.058 Å, b = 2.920 Å, c = 26.375 Å, β = 90.05 °
Mg ×2 at 0.4603 0.5000 0.6921; neighbours 3 O at 1.89 Å
Co ×2 at 0.1278 0.5000 0.9032; neighbours 6 O at 1.92 Å
Co ×2 at 0.3001 0.0000 0.1317; neighbours 6 O at 1.93 Å
Co ×2 at 0.2891 0.0000 0.3602; neighbours 6 O at 1.93 Å
Co ×2 at 0.1259 0.5000 0.5872; neighbours 4 O at 1.91 Å
Ag ×2 at 0.4640 0.5000 0.0173; neighbours 2 O at 2.07 Å
Ag ×2 at 0.4571 0.5000 0.4744; neighbours 2 O at 2.08 Å
Ag ×2 at 0.2946 0.0000 0.7845; neighbours 1 O at 2.21 Å
Ag ×2 at 0.1280 0.5000 0.2459; neighbours 2 O at 2.08 Å
O ×2 at 0.4614 0.5000 0.9388; neighbours 3 Co at 1.93 Å, 1 Ag at 2.07 Å
O ×2 at 0.4665 0.5000 0.0964; neighbours 3 Co at 1.93 Å, 1 Ag at 2.09 Å
O ×2 at 0.4559 0.5000 0.3955; neighbours 3 Co at 1.93 Å, 1 Ag at 2.08 Å
O ×2 at 0.4590 0.5000 0.5535; neighbours 3 Co at 1.91 Å, 1 Ag at 2.09 Å
O ×2 at 0.2943 0.0000 0.8681; neighbours 3 Co at 1.92 Å, 1 Ag at 2.21 Å
O ×2 at 0.1335 0.5000 0.1671; neighbours 3 Co at 1.93 Å, 1 Ag at 2.08 Å
O ×2 at 0.1223 0.5000 0.3248; neighbours 3 Co at 1.93 Å, 1 Ag at 2.08 Å
O ×2 at 0.1268 0.5000 0.6598; neighbours 3 Mg at 1.89 Å, 1 Co at 1.92 Å
Volume 194.8 Å³ per formula unit, formation energy -403 kcal/mol

### Na5Ni2C4PO16
Space group C2/c (No. 15), 112 atoms in the conventional cell
Cell: a = 13.281 Å, b = 13.286 Å, c = 9.633 Å, β = 133.06 °
Na ×8 at 0.7463 0.3462 0.8132; neighbours 8 O at 2.25–2.96 Å
Na ×4 at 0.0000 0.6651 0.7500; neighbours 6 O at 2.30–2.38 Å
Na ×8 at 0.6652 0.4120 0.1652; neighbours 7 O at 2.28–2.90 Å
Ni ×4 at 0.5000 0.0000 0.0000; neighbours 6 O at 2.06–2.08 Å
Ni ×4 at 0.2500 0.7500 0.5000; neighbours 6 O at 1.86–2.13 Å
P ×4 at 0.5000 0.6188 0.2500; neighbours 4 O at 1.51–1.55 Å
C ×8 at 0.8260 0.4606 0.5876; neighbours 3 O at 1.27–1.29 Å
C ×8 at 0.5112 0.7764 0.9427; neighbours 3 O at 1.27–1.31 Å
O ×8 at 0.4638 0.5414 0.3308; neighbours 1 P at 1.55 Å, 3 Na at 2.45–2.58 Å
O ×8 at 0.3768 0.6825 0.0940; neighbours 1 P at 1.51 Å, 4 Na at 2.37–2.94 Å
O ×8 at 0.3844 0.7578 0.8005; neighbours 1 C at 1.27 Å, 1 Ni at 2.13 Å, 2 Na at 2.25–2.43 Å
O ×8 at 0.8278 0.4685 0.7208; neighbours 1 C at 1.27 Å, 1 Ni at 2.06 Å, 2 Na at 2.43 Å
O ×8 at 0.5489 0.8482 0.0575; neighbours 1 C at 1.28 Å, 1 Ni at 2.07 Å, 3 Na at 2.35–2.96 Å
O ×8 at 0.7702 0.3849 0.4730; neighbours 1 C at 1.29 Å, 1 Ni at 1.86 Å, 1 Na at 2.28 Å
O ×8 at 0.8761 0.5287 0.5550; neighbours 1 C at 1.28 Å, 1 Ni at 2.08 Å, 2 Na at 2.30–2.38 Å
O ×8 at 0.6020 0.7134 0.9779; neighbours 1 C at 1.31 Å, 1 Ni at 1.89 Å, 1 Na at 2.51 Å
Volume 310.5 Å³ per formula unit, formation energy -1123 kcal/mol